# K3QCl6, Q = Gd, Dy, Er and Tm, space group P2_1/c (No. 14) (calculated, ±0.7 kcal/mol per atom)

compound,a (Å),b (Å),c (Å),β (°),volume per formula unit (Å³),Q–Cl distance (Å),energy of formation (kcal/mol)
K3GdCl6,12.985,7.752,12.464,110.4,294.0,2.63,-563
K3DyCl6,12.944,7.712,12.406,110.3,290.3,2.60,-567
K3ErCl6,12.913,7.680,12.374,110.3,287.8,2.58,-569
K3TmCl6,12.894,7.665,12.360,110.3,286.4,2.57,-567

---

# K3MCl6, M = La, Pr, Sm, Eu, Dy, Ho, Er and Tm, space group Fm-3m (No. 225) (±3 kJ/mol per atom)

| compound | a (Å) | volume per formula unit (Å³) | M–Cl distance (Å) | formation energy (kJ/mol) |
| --- | --- | --- | --- | --- |
| K3LaCl6 | 11.302 | 360.9 | 2.74 | -2246 |
| K3PrCl6 | 11.203 | 351.5 | 2.70 | -2240 |
| K3SmCl6 | 11.108 | 342.7 | 2.66 | -2251 |
| K3EuCl6 | 11.083 | 340.3 | 2.65 | -2164 |
| K3DyCl6 | 11.000 | 332.7 | 2.61 | -2276 |
| K3HoCl6 | 10.976 | 330.6 | 2.59 | -2281 |
| K3ErCl6 | 10.940 | 327.3 | 2.58 | -2286 |
| K3TmCl6 | 10.927 | 326.2 | 2.57 | -2281 |

---

# K3TF6, T = Sm, Eu, Tb, Dy, Ho, Er and Tm, space group I4/mmm (No. 139)

compound: K3SmF6, K3EuF6, K3TbF6, K3DyF6, K3HoF6, K3ErF6, K3TmF6
a (Å): 7.086, 7.068, 7.004, 6.969, 6.946, 6.927, 6.886
c (Å): 9.200, 9.185, 9.154, 9.138, 9.117, 9.106, 9.088
volume per formula unit (Å³): 231.0, 229.4, 224.5, 221.9, 219.9, 218.5, 215.5
formation energy (kJ/mol): -3255, -3172, -3282, -3300, -3310, -3320, -3324